Lowest-energy products of mixtures of solids, 0 K (computed)

2 AsF3 + 3 Be ⟶ 2 As + 3 BeF2   -327 ± 5 kcal/mol
Sb2Te3 + PbTe: no products of lower energy found
Cr2Se3 + MnSe ⟶ MnCr2Se4   -2 ± 5 kcal/mol
P2S3 + 2 Dy ⟶ 2 P + Dy2S3   -252 ± 6 kcal/mol
LuCl3 + AsCl3: no products of lower energy found
2 Ta3N5 + 5 U ⟶ Ta2N + UN + 4 TaUN2   -280 ± 40 kcal/mol